# Relaxed crystal structures (computed, ±5 kJ/mol per atom)

### MnAsNO5
Space group Pmn2_1 (No. 31), 16 atoms in the conventional cell
Cell: a = 5.407 Å, b = 8.053 Å, c = 4.509 Å
Mn ×2 at 0.5000 0.0115 0.0462; neighbours 6 O at 1.86–1.96 Å
As ×2 at 0.5000 0.7547 0.6193; neighbours 3 O at 1.72–1.85 Å
N ×2 at 0.5000 0.3609 0.8340; neighbours 2 O at 1.21–1.30 Å
O ×2 at 0.5000 0.8122 0.2531; neighbours 1 As at 1.72 Å, 1 Mn at 1.86 Å
O ×2 at 0.5000 0.4067 0.0896; neighbours 1 N at 1.21 Å
O ×4 at 0.7720 0.0951 0.2667; neighbours 1 As at 1.85 Å, 2 Mn at 1.90–1.96 Å
O ×2 at 0.5000 0.2018 0.7838; neighbours 1 N at 1.30 Å, 1 Mn at 1.94 Å
Volume 98.2 Å³ per formula unit, formation energy -760 kJ/mol

### Ba3GaN3
Space group P6_3/m (No. 176), 14 atoms in the conventional cell
Cell: a = 7.932 Å, c = 5.753 Å
Ba ×6 at 0.9264 0.6386 0.2500; neighbours 5 N at 2.67–2.93 Å
Ga ×2 at 0.6667 0.3333 0.7500; neighbours 3 N at 1.92 Å
N ×6 at 0.8949 0.5871 0.7500; neighbours 1 Ga at 1.92 Å, 5 Ba at 2.67–2.93 Å
Volume 156.7 Å³ per formula unit, formation energy -433 kJ/mol
Same arrangement of atoms: Sr3AlN3, Sr3NiN3, Sr3CoN3, Ba3CuN3

### Mg2Mn3InS8
Space group C2/m (No. 12), 28 atoms in the conventional cell
Cell: a = 13.339 Å, b = 7.004 Å, c = 7.106 Å, β = 122.17 °
Mg ×4 at 0.8738 0.0000 0.6187; neighbours 4 S at 2.41–2.46 Å
Mn ×2 at 0.5000 0.0000 0.5000; neighbours 6 S at 2.36–2.75 Å
Mn ×4 at 0.7500 0.2500 0.0000; neighbours 6 S at 2.39–2.68 Å
In ×2 at 0.5000 0.0000 0.0000; neighbours 6 S at 2.54–2.68 Å
S ×4 at 0.7431 0.0000 0.7654; neighbours 3 Mn at 2.39–2.75 Å, 1 Mg at 2.46 Å
S ×4 at 0.7632 0.5000 0.7860; neighbours 2 Mn at 2.39 Å, 1 Mg at 2.45 Å, 1 In at 2.68 Å
S ×8 at 0.9866 0.2608 0.2535; neighbours 2 Mn at 2.36–2.68 Å, 1 Mg at 2.41 Å, 1 In at 2.54 Å
Volume 281.0 Å³ per formula unit, formation energy -1386 kJ/mol

### Cr5Si3C
Space group P6_3/mcm (No. 193), 18 atoms in the conventional cell
Cell: a = 6.928 Å, c = 4.816 Å
Cr ×4 at 0.6667 0.3333 0.0000; neighbours 8 Cr at 2.41–2.99 Å, 6 Si at 2.42 Å
Cr ×6 at 0.7696 0.7696 0.7500; neighbours 2 C at 2.00 Å, 5 Si at 2.44–2.70 Å, 10 Cr at 2.76–2.99 Å
Si ×6 at 0.4062 0.4062 0.7500; neighbours 9 Cr at 2.42–2.70 Å
C ×2 at 0.0000 0.0000 0.0000; neighbours 6 Cr at 2.00 Å
Volume 100.1 Å³ per formula unit, formation energy -196 kJ/mol
Same arrangement of atoms: Al3Zr5N, V5BSi3, Ce5CuPb3, La5CuBi3

### LaAlO3
Space group P-1 (No. 2), 30 atoms in the conventional cell
Cell: a = 6.745 Å, b = 7.809 Å, c = 7.999 Å, α = 102.84 °, β = 92.94 °, γ = 93.14 °
La ×2 at 0.7746 0.9047 0.1095; neighbours 8 O at 2.44–2.76 Å
La ×2 at 0.5814 0.7496 0.5237; neighbours 9 O at 2.41–3.23 Å
La ×2 at 0.1246 0.5792 0.8113; neighbours 7 O at 2.37–2.63 Å
Al ×2 at 0.0883 0.7785 0.4655; neighbours 4 O at 1.72–1.80 Å
Al ×2 at 0.3117 0.8965 0.1993; neighbours 4 O at 1.72–1.78 Å
Al ×2 at 0.3551 0.5221 0.2039; neighbours 4 O at 1.72–1.80 Å
O ×2 at 0.5468 0.9171 0.8163; neighbours 1 Al at 1.73 Å, 3 La at 2.44–2.76 Å
O ×2 at 0.2778 0.9282 0.4231; neighbours 2 Al at 1.78 Å, 2 La at 2.58–2.73 Å
O ×2 at 0.1187 0.8565 0.0437; neighbours 1 Al at 1.72 Å, 3 La at 2.44–2.54 Å
O ×2 at 0.0665 0.8203 0.6844; neighbours 1 Al at 1.72 Å, 2 La at 2.37–2.54 Å
O ×2 at 0.8603 0.7492 0.3462; neighbours 1 Al at 1.74 Å, 3 La at 2.41–2.60 Å
O ×2 at 0.4641 0.7202 0.1702; neighbours 2 Al at 1.74 Å, 2 La at 2.60–2.85 Å
O ×2 at 0.4479 0.5526 0.6894; neighbours 1 Al at 1.74 Å, 3 La at 2.41–2.58 Å
O ×2 at 0.1942 0.5737 0.3787; neighbours 2 Al at 1.80 Å, 3 La at 2.63–3.23 Å
O ×2 at 0.8051 0.5898 0.9634; neighbours 1 Al at 1.72 Å, 3 La at 2.50–2.52 Å
Volume 68.2 Å³ per formula unit, formation energy -1736 kJ/mol

### K2CeAuCl6
Space group Fm-3m (No. 225), 40 atoms in the conventional cell
Cell: a = 10.774 Å
K ×8 at 0.7500 0.2500 0.2500; neighbours 12 Cl at 3.81 Å
Ce ×4 at 0.0000 0.0000 0.0000; neighbours 6 Cl at 2.71 Å
Au ×4 at 0.5000 0.5000 0.5000; neighbours 6 Cl at 2.68 Å
Cl ×24 at 0.7513 0.0000 0.5000; neighbours 1 Au at 2.68 Å, 1 Ce at 2.71 Å, 4 K at 3.81 Å
Volume 312.6 Å³ per formula unit, formation energy -1784 kJ/mol
Same arrangement of atoms: Sr2PrSnO6, Rb2CuTaCl6, Rb2NdAuCl6, Ba2LuSbO6

### LiTa3O8
Space group Pma2 (No. 28), 48 atoms in the conventional cell
Cell: a = 16.845 Å, b = 8.928 Å, c = 3.896 Å
Li ×4 at 0.1350 0.6540 0.0092; neighbours 4 O at 1.97–2.11 Å
Ta ×4 at 0.0588 0.3125 0.5181; neighbours 6 O at 1.87–2.15 Å
Ta ×2 at 0.2500 0.1805 0.4546; neighbours 7 O at 1.83–2.10 Å
Ta ×4 at 0.1309 0.8981 0.5206; neighbours 6 O at 1.89–2.06 Å
Ta ×2 at 0.2500 0.5442 0.5140; neighbours 6 O at 1.92–1.99 Å
O ×4 at 0.1601 0.6766 0.5023; neighbours 2 Ta at 1.92–2.04 Å, 2 Li at 1.98–2.03 Å
O ×2 at 0.2500 0.9497 0.4922; neighbours 3 Ta at 2.06 Å
O ×4 at 0.0643 0.3252 0.9962; neighbours 2 Ta at 1.87–2.04 Å
O ×2 at 0.2500 0.1832 0.9860; neighbours 2 Ta at 1.83–2.07 Å
O ×4 at 0.1306 0.1141 0.4932; neighbours 3 Ta at 1.93–2.15 Å
O ×4 at 0.1344 0.8747 0.0023; neighbours 2 Ta at 1.89–2.03 Å, 1 Li at 1.97 Å
O ×2 at 0.2500 0.5612 0.0041; neighbours 2 Ta at 1.92–1.99 Å, 2 Li at 2.11 Å
O ×4 at 0.1766 0.3691 0.4909; neighbours 3 Ta at 1.99–2.09 Å
O ×4 at 0.0227 0.8345 0.4954; neighbours 2 Ta at 1.90 Å
O ×2 at 0.0000 0.5000 0.4916; neighbours 2 Ta at 1.95 Å
Volume 146.5 Å³ per formula unit, formation energy -3463 kJ/mol

### Li3CoMn3O8
Space group Cc (No. 9), 60 atoms in the conventional cell
Cell: a = 5.759 Å, b = 9.815 Å, c = 9.362 Å, β = 90.68 °
Li ×4 at 0.4945 0.6730 0.5569; neighbours 6 O at 2.01–2.25 Å
Li ×4 at 0.2644 0.9091 0.5577; neighbours 6 O at 1.94–2.24 Å
Li ×4 at 0.7381 0.9139 0.5568; neighbours 6 O at 1.97–2.28 Å
Mn ×4 at 0.5004 0.6672 0.2859; neighbours 6 O at 1.91–1.93 Å
Mn ×4 at 0.2517 0.9162 0.2849; neighbours 6 O at 1.90–1.93 Å
Mn ×4 at 0.7482 0.9163 0.2851; neighbours 6 O at 1.92–2.12 Å
Co ×4 at 0.5028 0.8327 0.0005; neighbours 6 O at 1.99–2.19 Å
O ×4 at 0.5060 0.6560 0.8954; neighbours 2 Mn at 1.90–1.93 Å, 1 Co at 1.99 Å, 2 Li at 2.21–2.28 Å
O ×4 at 0.2722 0.7564 0.1661; neighbours 2 Mn at 1.93 Å, 2 Li at 1.97–2.01 Å, 1 Co at 2.19 Å
O ×4 at 0.4788 0.8261 0.4050; neighbours 3 Mn at 1.92–2.12 Å, 3 Li at 2.07–2.22 Å
O ×4 at 0.7231 0.7569 0.1680; neighbours 2 Mn at 1.92 Å, 2 Li at 1.94–2.01 Å, 1 Co at 2.14 Å
O ×4 at 0.2358 0.9216 0.8978; neighbours 2 Mn at 1.91 Å, 1 Co at 2.00 Å, 2 Li at 2.24 Å
O ×4 at 0.4971 0.9856 0.1665; neighbours 2 Mn at 1.93 Å, 2 Li at 1.97–2.00 Å, 1 Co at 2.16 Å
O ×4 at 0.7726 0.9215 0.8999; neighbours 2 Mn at 1.91 Å, 1 Co at 2.02 Å, 2 Li at 2.15–2.19 Å
O ×4 at 0.0220 0.0072 0.1707; neighbours 3 Mn at 1.91–2.11 Å, 3 Li at 1.94–2.09 Å
Volume 132.3 Å³ per formula unit, formation energy -2818 kJ/mol

---

# Relaxed crystal structures (±0.05 eV per atom)

ZnCrAs2O7
Space group P2_1/c (No. 14), 44 atoms in the conventional cell
Cell: a = 7.203 Å, b = 8.556 Å, c = 9.542 Å, β = 114.15 °
Zn ×4 at 0.2347 0.0644 0.6132; neighbours 6 O at 2.05–2.22 Å
Cr ×4 at 0.7167 0.9405 0.8491; neighbours 5 O at 2.00–2.39 Å
As ×4 at 0.0428 0.7676 0.7314; neighbours 4 O at 1.64–1.73 Å
As ×4 at 0.4673 0.7320 0.5338; neighbours 4 O at 1.65–1.73 Å
O ×4 at 0.6328 0.7421 0.4519; neighbours 1 As at 1.67 Å, 1 Cr at 2.06 Å, 1 Zn at 2.13 Å
O ×4 at 0.0909 0.5990 0.6713; neighbours 1 As at 1.64 Å, 1 Cr at 2.00 Å
O ×4 at 0.0096 0.9132 0.6074; neighbours 1 As at 1.67 Å, 2 Zn at 2.06–2.13 Å
O ×4 at 0.2422 0.8364 0.8938; neighbours 2 As at 1.73 Å
O ×4 at 0.5108 0.9171 0.1565; neighbours 1 As at 1.67 Å, 1 Cr at 2.03 Å, 1 Zn at 2.22 Å
O ×4 at 0.8549 0.7428 0.2917; neighbours 1 As at 1.68 Å, 1 Cr at 2.05 Å, 1 Zn at 2.11 Å
O ×4 at 0.4384 0.5986 0.1058; neighbours 1 As at 1.65 Å, 1 Zn at 2.05 Å, 1 Cr at 2.39 Å
Volume 134.1 Å³ per formula unit, formation energy -18.29 eV per formula unit

FeH32B18C8S2
Space group P2_12_12 (No. 18), 122 atoms in the conventional cell
Cell: a = 10.381 Å, b = 13.063 Å, c = 7.988 Å
Fe ×2 at 0.0000 0.5000 0.1475; neighbours 4 C at 2.03 Å, 6 B at 2.09–2.11 Å
B ×4 at 0.6933 0.5061 0.0245; neighbours 1 H at 1.18 Å, 2 C at 1.72 Å, 3 B at 1.75 Å
B ×4 at 0.6893 0.5079 0.2440; neighbours 1 H at 1.18 Å, 1 C at 1.70 Å, 4 B at 1.75–1.79 Å
B ×4 at 0.8510 0.5151 0.3216; neighbours 1 H at 1.19 Å, 1 C at 1.70 Å, 3 B at 1.77–1.80 Å, 1 Fe at 2.09 Å
B ×4 at 0.6544 0.6200 0.1278; neighbours 1 H at 1.19 Å, 5 B at 1.75–1.77 Å
B ×4 at 0.7607 0.6215 0.9542; neighbours 1 H at 1.19 Å, 1 C at 1.70 Å, 4 B at 1.75–1.79 Å
B ×4 at 0.7505 0.6268 0.3109; neighbours 1 H at 1.19 Å, 5 B at 1.76–1.80 Å
B ×4 at 0.9227 0.6295 0.0291; neighbours 1 H at 1.19 Å, 1 C at 1.69 Å, 3 B at 1.76–1.79 Å, 1 Fe at 2.10 Å
B ×4 at 0.9142 0.6328 0.2493; neighbours 4 B at 1.76–1.78 Å, 1 S at 1.91 Å, 1 Fe at 2.11 Å
B ×4 at 0.7946 0.6977 0.1298; neighbours 1 H at 1.19 Å, 5 B at 1.76–1.79 Å
H ×4 at 0.5228 0.6103 0.5447; neighbours 1 C at 1.09 Å
H ×4 at 0.9988 0.6060 0.6111; neighbours 1 C at 1.09 Å
H ×4 at 0.4866 0.6294 0.7613; neighbours 1 C at 1.09 Å
H ×4 at 0.3654 0.6533 0.6067; neighbours 1 C at 1.09 Å
H ×4 at 0.8801 0.7047 0.6103; neighbours 1 C at 1.09 Å
H ×4 at 0.0421 0.7328 0.6737; neighbours 1 C at 1.09 Å
H ×4 at 0.1237 0.5273 0.8668; neighbours 1 C at 1.08 Å
H ×4 at 0.1375 0.5266 0.4532; neighbours 1 B at 1.19 Å
H ×4 at 0.3864 0.5445 0.3139; neighbours 1 B at 1.18 Å
H ×4 at 0.3716 0.5478 0.9417; neighbours 1 B at 1.18 Å
H ×4 at 0.1912 0.6311 0.1299; neighbours 1 C at 1.08 Å
H ×4 at 0.7355 0.6497 0.8169; neighbours 1 B at 1.19 Å
H ×4 at 0.5485 0.6533 0.1185; neighbours 1 B at 1.19 Å
H ×4 at 0.7139 0.6669 0.4360; neighbours 1 B at 1.19 Å
H ×4 at 0.9958 0.6719 0.9383; neighbours 1 B at 1.19 Å
H ×4 at 0.2876 0.7117 0.8767; neighbours 1 B at 1.19 Å
C ×4 at 0.8544 0.5158 0.9790; neighbours 1 H at 1.08 Å, 1 C at 1.61 Å, 3 B at 1.69–1.72 Å, 1 Fe at 2.03 Å
C ×4 at 0.1857 0.5487 0.1422; neighbours 1 H at 1.08 Å, 1 C at 1.61 Å, 3 B at 1.70–1.72 Å, 1 Fe at 2.03 Å
C ×4 at 0.4679 0.6555 0.6343; neighbours 3 H at 1.09 Å, 1 S at 1.79 Å
C ×4 at 0.9815 0.6871 0.5919; neighbours 3 H at 1.09 Å, 1 S at 1.79 Å
S ×4 at 0.0266 0.7157 0.3802; neighbours 2 C at 1.79 Å, 1 B at 1.91 Å
Volume 541.6 Å³ per formula unit, formation energy -7.98 eV per formula unit

Rb2LaNb2ClO7
Space group P4/mmm (No. 123), 13 atoms in the conventional cell
Cell: a = 3.873 Å, c = 14.862 Å
Rb ×2 at 0.5000 0.5000 0.3672; neighbours 4 O at 3.09 Å, 4 Cl at 3.38 Å
La ×1 at 0.5000 0.5000 0.0000; neighbours 12 O at 2.67–2.74 Å
Nb ×2 at 0.0000 0.0000 0.1519; neighbours 6 O at 1.77–2.26 Å
Cl ×1 at 0.0000 0.0000 0.5000; neighbours 8 Rb at 3.38 Å
O ×4 at 0.0000 0.5000 0.1233; neighbours 2 Nb at 1.98 Å, 2 La at 2.67 Å
O ×2 at 0.0000 0.0000 0.2709; neighbours 1 Nb at 1.77 Å, 4 Rb at 3.09 Å
O ×1 at 0.0000 0.0000 0.0000; neighbours 2 Nb at 2.26 Å, 4 La at 2.74 Å
Volume 222.9 Å³ per formula unit, formation energy -38.48 eV per formula unit

K2PrBr5
Space group Pnma (No. 62), 32 atoms in the conventional cell
Cell: a = 13.171 Å, b = 9.091 Å, c = 8.329 Å
K ×8 at 0.8278 0.5055 0.4438; neighbours 9 Br at 3.28–4.03 Å
Pr ×4 at 0.9936 0.7500 0.9207; neighbours 7 Br at 2.91–3.00 Å
Br ×4 at 0.9941 0.7500 0.5663; neighbours 1 Pr at 2.95 Å, 4 K at 3.28–3.30 Å
Br ×8 at 0.5784 0.9539 0.3294; neighbours 2 Pr at 2.95–3.00 Å, 3 K at 3.44–4.03 Å
Br ×4 at 0.7095 0.7500 0.6651; neighbours 1 Pr at 2.93 Å, 4 K at 3.28–3.32 Å
Br ×4 at 0.8163 0.7500 0.1299; neighbours 1 Pr at 2.91 Å, 4 K at 3.38–3.43 Å
Volume 249.3 Å³ per formula unit, formation energy -17.10 eV per formula unit